# Crystal structures (computed, ±0.05 eV/atom)

### MgH4SeO5
Space group P2_1/c (No. 14), 44 atoms in the conventional cell
Cell: a = 6.448 Å, b = 8.703 Å, c = 9.174 Å, β = 125.28 °
Mg ×4 at 0.8332 0.1386 0.9836; neighbours 6 O at 2.01–2.16 Å
H ×4 at 0.9237 0.3715 0.8598; neighbours 1 O at 0.98 Å
H ×4 at 0.7008 0.4314 0.8705; neighbours 1 O at 0.97 Å
H ×4 at 0.6859 0.9829 0.7003; neighbours 1 O at 0.98 Å
H ×4 at 0.5640 0.1467 0.6260; neighbours 1 O at 0.99 Å
Se ×4 at 0.7666 0.8467 0.1630; neighbours 3 O at 1.68–1.70 Å
O ×4 at 0.9081 0.6723 0.2367; neighbours 1 Se at 1.70 Å, 1 Mg at 2.12 Å
O ×4 at 0.4626 0.8001 0.0042; neighbours 1 Se at 1.68 Å, 1 Mg at 2.04 Å
O ×4 at 0.8647 0.9060 0.0356; neighbours 1 Se at 1.70 Å, 2 Mg at 2.06–2.09 Å
O ×4 at 0.8394 0.3585 0.9196; neighbours 2 H at 0.97 Å, 1 Mg at 2.01 Å
O ×4 at 0.5879 0.0643 0.7083; neighbours 2 H at 0.98 Å, 1 Mg at 2.16 Å
Volume 105.1 Å³ per formula unit, formation energy -1.498 eV/atom

### Mg3H12SeO9
Space group P1 (No. 1), 25 atoms in the conventional cell
Cell: a = 5.582 Å, b = 5.592 Å, c = 9.086 Å, α = 87.25 °, β = 80.60 °, γ = 65.16 °
Mg ×1 at 0.6938 0.8906 0.5749; neighbours 5 O at 1.97–2.28 Å
Mg ×1 at 0.4583 0.1799 0.8730; neighbours 3 O at 1.95–2.00 Å
Mg ×1 at 0.9852 0.2100 0.6470; neighbours 4 O at 1.92–1.99 Å
H ×1 at 0.3814 0.8726 0.4139; neighbours 1 O at 0.96 Å
H ×1 at 0.0758 0.3700 0.1064; neighbours 1 O at 0.99 Å
H ×1 at 0.4632 0.2176 0.3634; neighbours 1 O at 0.99 Å
H ×1 at 0.5691 0.4236 0.3927; neighbours 1 O at 0.97 Å
H ×1 at 0.3437 0.3483 0.6186; neighbours 1 O at 0.97 Å
H ×1 at 0.2259 0.0577 0.1154; neighbours 1 O at 0.98 Å
H ×1 at 0.2774 0.6463 0.2424; neighbours 1 O at 0.98 Å
H ×1 at 0.9993 0.0117 0.3749; neighbours 1 O at 0.96 Å
H ×1 at 0.6915 0.7381 0.2419; neighbours 1 O at 1.02 Å
H ×1 at 0.0407 0.7653 0.1524; neighbours 1 O at 0.98 Å
H ×1 at 0.9605 0.8554 0.8187; neighbours 1 O at 0.96 Å
H ×1 at 0.6937 0.6554 0.0717; neighbours 1 O at 0.97 Å
Se ×1 at 0.4872 0.6453 0.8600; neighbours 1 O at 1.86 Å
O ×1 at 0.7092 0.5663 0.6758; neighbours 1 Se at 1.86 Å, 2 Mg at 1.94–1.97 Å
O ×1 at 0.8275 0.0012 0.7753; neighbours 1 H at 0.96 Å, 3 Mg at 1.95–2.28 Å
O ×1 at 0.5530 0.8796 0.3913; neighbours 1 H at 0.96 Å, 1 Mg at 1.97 Å
O ×1 at 0.1860 0.7969 0.1816; neighbours 2 H at 0.98 Å
O ×1 at 0.9491 0.0352 0.4812; neighbours 1 H at 0.96 Å, 2 Mg at 1.92–1.98 Å
O ×1 at 0.8070 0.6467 0.1441; neighbours 2 H at 0.97–1.02 Å
O ×1 at 0.3340 0.2011 0.6760; neighbours 1 H at 0.97 Å, 3 Mg at 1.99–2.12 Å
O ×1 at 0.2404 0.2142 0.0683; neighbours 2 H at 0.98 Å, 1 Mg at 1.95 Å
O ×1 at 0.4090 0.4089 0.3769; neighbours 2 H at 0.97–0.99 Å
Volume 253.9 Å³ per formula unit, formation energy -1.449 eV/atom

### Mg3H6SeO3
Space group P1 (No. 1), 13 atoms in the conventional cell
Cell: a = 5.885 Å, b = 5.930 Å, c = 6.279 Å, α = 96.52 °, β = 99.17 °, γ = 119.69 °
Mg ×1 at 0.1671 0.8916 0.7429; neighbours 2 O at 1.91–2.10 Å, 1 Se at 2.58 Å
Mg ×1 at 0.7700 0.2955 0.8005; neighbours 1 O at 1.89 Å, 1 Se at 2.61 Å
Mg ×1 at 0.4023 0.5137 0.8913; neighbours 2 O at 1.89–2.10 Å, 1 Se at 2.61 Å
H ×1 at 0.9803 0.8245 0.2814; neighbours 1 O at 0.98 Å
H ×1 at 0.5988 0.0836 0.2709
H ×1 at 0.2618 0.3411 0.2287; neighbours 1 O at 0.97 Å
H ×1 at 0.5650 0.5696 0.3261; neighbours 1 O at 0.97 Å
H ×1 at 0.0126 0.6021 0.3704; neighbours 1 O at 0.97 Å
H ×1 at 0.5290 0.1110 0.3511
Se ×1 at 0.8658 0.9590 0.9684; neighbours 3 Mg at 2.58–2.61 Å
O ×1 at 0.1117 0.5510 0.7655; neighbours 3 Mg at 1.89 Å
O ×1 at 0.3970 0.5219 0.2256; neighbours 2 H at 0.97 Å, 1 Mg at 2.10 Å
O ×1 at 0.9668 0.7353 0.4056; neighbours 2 H at 0.97–0.98 Å, 1 Mg at 2.10 Å
Volume 183.1 Å³ per formula unit, formation energy -1.059 eV/atom

### MgH12SeO10
Space group C2/c (No. 15), 192 atoms in the conventional cell
Cell: a = 10.016 Å, b = 7.332 Å, c = 24.774 Å, β = 98.91 °
Mg ×4 at 0.0000 0.5617 0.2500; neighbours 6 O at 2.05–2.10 Å
Mg ×4 at 0.0000 0.5000 0.0000; neighbours 6 O at 2.04–2.06 Å
H ×8 at 0.7881 0.7840 0.2629; neighbours 1 O at 0.97 Å
H ×8 at 0.8502 0.3092 0.4215; neighbours 1 O at 0.97 Å
H ×8 at 0.8365 0.4012 0.3093; neighbours 1 O at 0.98 Å
H ×8 at 0.7258 0.4654 0.9967; neighbours 1 O at 0.97 Å
H ×8 at 0.8816 0.6996 0.4116; neighbours 1 O at 0.97 Å
H ×8 at 0.8315 0.6705 0.1596; neighbours 1 O at 0.97 Å
H ×8 at 0.7967 0.3732 0.0512; neighbours 1 O at 0.97 Å
H ×8 at 0.8404 0.4561 0.1563; neighbours 1 O at 0.97 Å
H ×8 at 0.9669 0.1787 0.4484; neighbours 1 O at 0.97 Å
H ×8 at 0.9173 0.8608 0.2993; neighbours 1 O at 0.98 Å
H ×8 at 0.9315 0.2479 0.2965; neighbours 1 O at 0.98 Å
H ×8 at 0.0184 0.7851 0.4370; neighbours 1 O at 0.98 Å
Se ×8 at 0.6301 0.5537 0.3776; neighbours 4 O at 1.63–1.64 Å
O ×8 at 0.5848 0.5070 0.4371; neighbours 1 Se at 1.64 Å
O ×8 at 0.7347 0.3942 0.3636; neighbours 1 Se at 1.64 Å
O ×8 at 0.7927 0.2516 0.1172; neighbours 1 Se at 1.64 Å
O ×8 at 0.9137 0.2857 0.4546; neighbours 2 H at 0.97 Å, 1 Mg at 2.04 Å
O ×8 at 0.8796 0.7534 0.2792; neighbours 2 H at 0.97 Å, 1 Mg at 2.06 Å
O ×8 at 0.8851 0.3577 0.2805; neighbours 2 H at 0.98 Å, 1 Mg at 2.10 Å
O ×8 at 0.8604 0.5610 0.1803; neighbours 2 H at 0.97 Å, 1 Mg at 2.05 Å
O ×8 at 0.8117 0.4455 0.0200; neighbours 2 H at 0.97 Å, 1 Mg at 2.06 Å
O ×8 at 0.9686 0.6703 0.4330; neighbours 2 H at 0.97 Å, 1 Mg at 2.06 Å
O ×8 at 0.9979 0.0585 0.3302; neighbours 1 Se at 1.63 Å
Volume 224.7 Å³ per formula unit, formation energy -1.282 eV/atom

### Mg3H6SeO3
Space group P1 (No. 1), 13 atoms in the conventional cell
Cell: a = 3.950 Å, b = 6.499 Å, c = 6.845 Å, α = 86.53 °, β = 73.98 °, γ = 72.72 °
Mg ×1 at 0.4348 0.0153 0.4776; neighbours 1 H at 1.91 Å, 3 O at 2.05–2.06 Å, 1 Se at 2.59 Å
Mg ×1 at 0.0355 0.4986 0.7833; neighbours 1 H at 1.78 Å, 1 O at 1.94 Å, 2 Se at 2.55 Å
Mg ×1 at 0.0974 0.0400 0.1139; neighbours 4 O at 1.95–2.09 Å, 1 Se at 2.76 Å
H ×1 at 0.8325 0.2258 0.4765; neighbours 1 O at 0.96 Å
H ×1 at 0.1723 0.5848 0.2431
H ×1 at 0.7093 0.4061 0.1178; neighbours 1 O at 0.96 Å
H ×1 at 0.7138 0.8133 0.0948; neighbours 1 O at 0.96 Å
H ×1 at 0.2499 0.3064 0.5790; neighbours 2 Mg at 1.78–1.91 Å
H ×1 at 0.2238 0.6113 0.3335
Se ×1 at 0.4073 0.7588 0.7822; neighbours 4 Mg at 2.55–2.76 Å
O ×1 at 0.9525 0.3400 0.0328; neighbours 1 H at 0.96 Å, 2 Mg at 1.94 Å
O ×1 at 0.6140 0.9486 0.1691; neighbours 1 H at 0.96 Å, 3 Mg at 2.06–2.09 Å
O ×1 at 0.9287 0.0793 0.4247; neighbours 1 H at 0.96 Å, 3 Mg at 2.05 Å
Volume 161.2 Å³ per formula unit, formation energy -1.330 eV/atom

### MgH2SiO4
Space group Pm (No. 6), 8 atoms in the conventional cell
Cell: a = 4.300 Å, b = 2.810 Å, c = 4.735 Å, β = 93.00 °
Mg ×1 at 0.5045 0.0000 0.4835; neighbours 6 O at 1.96–2.17 Å
Si ×1 at 0.0030 0.5000 0.0196; neighbours 6 O at 1.68–1.92 Å
H ×1 at 0.9732 0.5000 0.5388; neighbours 1 O at 1.01 Å
H ×1 at 0.4534 0.0000 0.9771; neighbours 1 O at 1.01 Å
O ×1 at 0.8015 0.5000 0.6762; neighbours 1 H at 1.01 Å, 1 Si at 1.80 Å, 2 Mg at 2.08 Å
O ×1 at 0.2362 0.5000 0.3151; neighbours 1 Si at 1.68 Å, 2 Mg at 1.96 Å
O ×1 at 0.7805 0.0000 0.1244; neighbours 2 Si at 1.78 Å, 1 Mg at 2.12 Å
O ×1 at 0.2477 0.0000 0.8653; neighbours 1 H at 1.01 Å, 2 Si at 1.92 Å, 1 Mg at 2.17 Å
Volume 57.1 Å³ per formula unit, formation energy -2.321 eV/atom

### Mg3H2Si4O12
Space group P-1 (No. 2), 21 atoms in the conventional cell
Cell: a = 5.268 Å, b = 5.269 Å, c = 9.441 Å, α = 79.88 °, β = 83.99 °, γ = 60.11 °
Mg ×1 at 0.0000 0.0000 0.0000; neighbours 6 O at 2.04–2.07 Å
Mg ×2 at 0.3332 0.3337 0.9999; neighbours 6 O at 2.04–2.07 Å
Si ×2 at 0.9878 0.2476 0.2915; neighbours 4 O at 1.62 Å
Si ×2 at 0.3211 0.5807 0.2915; neighbours 4 O at 1.62 Å
H ×2 at 0.6593 0.9365 0.2155; neighbours 1 O at 0.96 Å
O ×2 at 0.3282 0.6316 0.1174; neighbours 1 Si at 1.62 Å, 3 Mg at 2.06 Å
O ×2 at 0.6620 0.9671 0.1124; neighbours 1 H at 0.96 Å, 3 Mg at 2.04 Å
O ×2 at 0.9951 0.2992 0.1175; neighbours 1 Si at 1.62 Å, 3 Mg at 2.07 Å
O ×2 at 0.1251 0.8972 0.3491; neighbours 2 Si at 1.62 Å
O ×2 at 0.1783 0.3706 0.3504; neighbours 2 Si at 1.62 Å
O ×2 at 0.6521 0.4239 0.3493; neighbours 2 Si at 1.62 Å
Volume 223.6 Å³ per formula unit, formation energy -2.949 eV/atom

### Mg16HSi8O32
Space group Pm (No. 6), 57 atoms in the conventional cell
Cell: a = 9.479 Å, b = 5.964 Å, c = 10.164 Å, β = 90.01 °
Mg ×2 at 0.9959 0.7499 0.0021; neighbours 6 O at 2.06–2.13 Å
Mg ×2 at 0.7468 0.7500 0.5042; neighbours 6 O at 2.06–2.12 Å
Mg ×1 at 0.4996 0.5000 0.2807; neighbours 6 O at 2.04–2.21 Å
Mg ×1 at 0.7532 0.0000 0.2267; neighbours 6 O at 2.05–2.23 Å
Mg ×1 at 0.9930 0.0000 0.7259; neighbours 6 O at 2.03–2.20 Å
Mg ×1 at 0.7421 0.5000 0.7795; neighbours 6 O at 2.04–2.20 Å
Mg ×2 at 0.4968 0.7497 0.0022; neighbours 6 O at 2.06–2.15 Å
Mg ×2 at 0.2468 0.7500 0.5039; neighbours 6 O at 2.06–2.13 Å
Mg ×1 at 0.0008 0.5000 0.2801; neighbours 6 O at 2.04–2.20 Å
Mg ×1 at 0.2495 0.0000 0.2265; neighbours 6 O at 2.04–2.20 Å
Mg ×1 at 0.4920 0.0000 0.7254; neighbours 6 O at 2.04–2.20 Å
Mg ×1 at 0.2425 0.5000 0.7797; neighbours 6 O at 2.04–2.19 Å
Si ×1 at 0.7830 0.5000 0.0972; neighbours 4 O at 1.61–1.65 Å
Si ×1 at 0.5338 0.0000 0.4094; neighbours 4 O at 1.62–1.66 Å
Si ×1 at 0.7108 0.0000 0.9066; neighbours 4 O at 1.61–1.65 Å
Si ×1 at 0.9600 0.5000 0.5972; neighbours 4 O at 1.61–1.65 Å
Si ×1 at 0.2813 0.5000 0.0954; neighbours 4 O at 1.61–1.65 Å
Si ×1 at 0.0337 0.0000 0.4096; neighbours 4 O at 1.61–1.65 Å
Si ×1 at 0.2098 0.0000 0.9095; neighbours 4 O at 1.61–1.65 Å
Si ×1 at 0.4599 0.5000 0.5975; neighbours 4 O at 1.61–1.65 Å
H ×1 at 0.4865 0.0000 0.2037
O ×1 at 0.6127 0.5000 0.0952; neighbours 1 Si at 1.61 Å, 3 Mg at 2.08–2.17 Å
O ×1 at 0.8638 0.0000 0.4118; neighbours 1 Si at 1.61 Å, 3 Mg at 2.08–2.15 Å
O ×1 at 0.8807 0.0000 0.9090; neighbours 1 Si at 1.61 Å, 3 Mg at 2.08–2.14 Å
O ×1 at 0.6299 0.5000 0.5956; neighbours 1 Si at 1.61 Å, 3 Mg at 2.08–2.15 Å
O ×1 at 0.8860 0.5000 0.4501; neighbours 1 Si at 1.65 Å, 3 Mg at 2.04–2.07 Å
O ×1 at 0.6398 0.0000 0.0544; neighbours 1 Si at 1.65 Å, 3 Mg at 2.05–2.08 Å
O ×1 at 0.6081 0.0000 0.5569; neighbours 1 Si at 1.66 Å, 3 Mg at 2.04–2.06 Å
O ×1 at 0.8562 0.5000 0.9497; neighbours 1 Si at 1.65 Å, 3 Mg at 2.04–2.06 Å
O ×2 at 0.8583 0.7170 0.1660; neighbours 1 Si at 1.63 Å, 3 Mg at 2.05–2.20 Å
O ×2 at 0.6100 0.7801 0.3430; neighbours 1 Si at 1.64 Å, 3 Mg at 2.07–2.23 Å
O ×2 at 0.6348 0.2172 0.8390; neighbours 1 Si at 1.63 Å, 3 Mg at 2.06–2.20 Å
O ×2 at 0.8853 0.2829 0.6664; neighbours 1 Si at 1.63 Å, 3 Mg at 2.06–2.20 Å
O ×1 at 0.1115 0.5000 0.0927; neighbours 1 Si at 1.61 Å, 3 Mg at 2.07–2.17 Å
O ×1 at 0.3635 0.0000 0.4153; neighbours 1 Si at 1.62 Å, 3 Mg at 2.06–2.20 Å
O ×1 at 0.3799 0.0000 0.9125; neighbours 1 Si at 1.61 Å, 3 Mg at 2.07–2.18 Å
O ×1 at 0.1300 0.5000 0.5950; neighbours 1 Si at 1.61 Å, 3 Mg at 2.07–2.16 Å
O ×1 at 0.3856 0.5000 0.4504; neighbours 1 Si at 1.65 Å, 3 Mg at 2.04–2.06 Å
O ×1 at 0.1347 0.0000 0.0562; neighbours 1 Si at 1.65 Å, 3 Mg at 2.04–2.06 Å
O ×1 at 0.1076 0.0000 0.5567; neighbours 1 Si at 1.65 Å, 3 Mg at 2.03–2.06 Å
O ×1 at 0.3576 0.5000 0.9492; neighbours 1 Si at 1.65 Å, 3 Mg at 2.04–2.06 Å
O ×2 at 0.3550 0.7150 0.1661; neighbours 1 Si at 1.63 Å, 3 Mg at 2.07–2.21 Å
O ×2 at 0.1084 0.7829 0.3404; neighbours 1 Si at 1.63 Å, 3 Mg at 2.06–2.19 Å
O ×2 at 0.1355 0.2172 0.8401; neighbours 1 Si at 1.63 Å, 3 Mg at 2.06–2.20 Å
O ×2 at 0.3849 0.2831 0.6667; neighbours 1 Si at 1.64 Å, 3 Mg at 2.06–2.19 Å
Volume 574.6 Å³ per formula unit, formation energy -3.128 eV/atom